Sr3Cu2Z2S2O5, Z = Cr, Mn, Fe and Co, space group I4/mmm (No. 139) (computed, ±0.03 eV per atom)

compound,a (Å),c (Å),volume per formula unit (Å³),formation energy (eV per formula unit)
Sr3Cu2Cr2S2O5,3.914,25.537,195.6,-30.62
Sr3Cu2Mn2S2O5,3.841,26.867,198.1,-29.92
Sr3Cu2Fe2S2O5,3.906,26.162,199.6,-28.33
Sr3Cu2Co2S2O5,3.863,26.404,197.0,-25.05

* * *

Sr3LRuO7, L = Ti, Mn, Fe and Co, space group I4mm (No. 107) (±0.7 kcal/mol per atom)

Sr3TiRuO7: a 3.878 Å; c 20.386 Å; volume per formula unit 153.3 Å³; L–O distance 1.94 Å; energy of formation -779 kcal/mol. Sr3MnRuO7: a 3.846 Å; c 20.228 Å; volume per formula unit 149.6 Å³; L–O distance 1.89 Å; energy of formation -673 kcal/mol. Sr3FeRuO7: a 3.872 Å; c 20.564 Å; volume per formula unit 154.2 Å³; L–O distance 1.94 Å; energy of formation -644 kcal/mol. Sr3CoRuO7: a 3.859 Å; c 20.165 Å; volume per formula unit 150.1 Å³; L–O distance 1.89 Å; energy of formation -605 kcal/mol.

* * *

Sr3Z2O7, Z = Ti, V, Mn and Fe, space group I4/mmm (No. 139) (±0.03 eV/atom)

| compound | a (Å) | c (Å) | volume per formula unit (Å³) | Z–O distance (Å) | formation energy from the elements (eV/atom) |
| --- | --- | --- | --- | --- | --- |
| Sr3Ti2O7 | 3.884 | 20.247 | 152.8 | 1.94 | -3.430 |
| Sr3V2O7 | 3.816 | 20.139 | 146.6 | 1.91 | -3.024 |
| Sr3Mn2O7 | 3.787 | 19.978 | 143.2 | 1.89 | -2.664 |
| Sr3Fe2O7 | 3.829 | 19.945 | 146.2 | 1.91 | -2.420 |